Relaxed crystal structures (calculated, ±0.05 eV/atom)

### Ca3B2N4
Space group Pnnm (No. 58), 54 atoms in the conventional cell
Cell: a = 7.347 Å, b = 10.422 Å, c = 10.183 Å
Ca ×4; neighbours 6 N at 2.32–2.39 Å
Ca ×2; neighbours 6 N at 2.55–2.64 Å
Ca ×8; neighbours 6 N at 2.42–2.71 Å
Ca ×2; neighbours 6 N at 2.41–2.73 Å
Ca ×2; neighbours 6 N at 2.59–2.70 Å
B ×8; neighbours 2 N at 1.33 Å
B ×4; neighbours 2 N at 1.33 Å
N ×8; neighbours 1 B at 1.34 Å, 5 Ca at 2.38–2.73 Å
N ×4; neighbours 1 B at 1.34 Å, 5 Ca at 2.39–2.70 Å
N ×8; neighbours 1 B at 1.33 Å, 4 Ca at 2.32–2.61 Å
N ×4; neighbours 1 B at 1.33 Å, 4 Ca at 2.32–2.59 Å
Volume 129.9 Å³ per formula unit, formation energy -1.273 eV/atom

### Ca3B2N4
Space group Cmce (No. 64), 108 atoms in the conventional cell
Cell: a = 10.184 Å, b = 7.300 Å, c = 20.904 Å
Ca ×8; neighbours 6 N at 2.40–2.65 Å
Ca ×16; neighbours 6 N at 2.38–2.71 Å
Ca ×8; neighbours 6 N at 2.33–2.39 Å
Ca ×4; neighbours 6 N at 2.61–2.62 Å
B ×8; neighbours 2 N at 1.33 Å
B ×8; neighbours 2 N at 1.34 Å
B ×8; neighbours 2 N at 1.34 Å
N ×16; neighbours 1 B at 1.34 Å, 4 Ca at 2.33–2.61 Å
N ×16; neighbours 1 B at 1.34 Å, 5 Ca at 2.38–2.71 Å
N ×8; neighbours 1 B at 1.33 Å, 4 Ca at 2.33–2.60 Å
N ×8; neighbours 1 B at 1.34 Å, 5 Ca at 2.39–2.63 Å
Volume 129.5 Å³ per formula unit, formation energy -1.276 eV/atom

### CaNiBN
Space group P4/nmm (No. 129), 8 atoms in the conventional cell
Cell: a = 3.516 Å, c = 7.617 Å
Ca ×2; neighbours 5 N at 2.44–2.49 Å, 4 Ni at 3.14 Å
Ni ×2; neighbours 4 B at 2.13 Å, 4 Ni at 2.49 Å, 4 Ca at 3.14 Å
B ×2; neighbours 1 N at 1.38 Å, 4 Ni at 2.13 Å
N ×2; neighbours 1 B at 1.38 Å, 5 Ca at 2.44–2.49 Å
Volume 47.1 Å³ per formula unit, formation energy -0.891 eV/atom